# Polymorphs of NaBaBiWO6 (computed, from a machine-learned potential, ±1.5 kcal/mol)

1) P1, 148.0 Å³ per formula unit, energy above the lowest 0.0 kcal/mol
   Ba: 10 to 12 O at 2.56–3.63 Å
   Na: 5 to 7 O at 2.27–2.90 Å
   Bi: 5 to 6 O at 2.08–2.89 Å
   W: 6 O at 1.80–2.14 Å
   O: 0 to 1 Bi at 2.08–2.89 Å, 1 W at 1.80–2.14 Å, 0 to 2 Na at 2.27–2.90 Å, 1 to 2 Ba at 2.56–3.63 Å
2) F-43m, 149.1 Å³ per formula unit, energy above the lowest 15.2 kcal/mol
   Ba: 12 O at 2.98 Å
   Na: 12 O at 2.98 Å
   Bi: 6 O at 2.30 Å
   W: 6 O at 1.91 Å
   O: 1 W at 1.91 Å, 1 Bi at 2.30 Å, 2 Ba at 2.98 Å, 2 Na at 2.98 Å